# Relaxed crystal structures (computed, ±5 kJ/mol per atom)

### Y3H
Space group Pmma (No. 51), 16 atoms in the conventional cell
Cell: a = 17.280 Å, b = 3.659 Å, c = 6.323 Å
Y ×4 at 0.4105 0.5000 0.6640; neighbours 1 H at 2.17 Å, 3 Y at 3.49 Å
Y ×2 at 0.2500 0.5000 0.3284; neighbours 2 H at 2.25 Å, 12 Y at 3.49–3.67 Å
Y ×4 at 0.4172 0.0000 0.1717; neighbours 2 H at 2.18 Å, 4 Y at 3.56–3.60 Å
Y ×2 at 0.2500 0.0000 0.8322; neighbours 12 Y at 3.49–3.67 Å
H ×4 at 0.3801 0.5000 0.3309; neighbours 4 Y at 2.17–2.25 Å
Volume 99.9 Å³ per formula unit, formation energy -109 kJ/mol

### CaH12Br2O6
Space group P321 (No. 150), 21 atoms in the conventional cell
Cell: a = 8.080 Å, c = 3.944 Å
Ca ×1 at 0.0000 0.0000 0.0000; neighbours 9 O at 2.43–2.57 Å
H ×6 at 0.0965 0.4211 0.0956; neighbours 1 O at 0.97 Å
H ×6 at 0.1088 0.7766 0.5261; neighbours 1 O at 0.97 Å
Br ×2 at 0.3333 0.6667 0.4381
O ×3 at 0.6998 0.6998 0.0000; neighbours 2 H at 0.97 Å, 1 Ca at 2.43 Å
O ×3 at 0.2041 0.2041 0.5000; neighbours 2 H at 0.97 Å, 2 Ca at 2.57 Å
Volume 223.0 Å³ per formula unit, formation energy -2672 kJ/mol
Same arrangement of atoms: CaH12Cl2O6, SrH12Cl2O6